# Relaxed crystal structures (computed, from a machine-learned potential, ±5 kJ/mol per atom)

### Lu2WO6
Space group P2/c (No. 13), 36 atoms in the conventional cell
Cell: a = 7.503 Å, b = 5.244 Å, c = 11.169 Å, β = 104.83 °
Lu ×2 at 0.0000 0.2607 0.2500; neighbours 8 O at 2.21–2.48 Å
Lu ×4 at 0.2017 0.1850 0.5787; neighbours 7 O at 2.19–2.35 Å
Lu ×2 at 0.5000 0.3163 0.2500; neighbours 8 O at 2.28–2.40 Å
W ×4 at 0.2798 0.7447 0.3874; neighbours 6 O at 1.83–2.06 Å
O ×4 at 0.8499 0.5294 0.5695; neighbours 1 W at 1.87 Å, 2 Lu at 2.19–2.32 Å
O ×4 at 0.9389 0.0379 0.6035; neighbours 1 W at 2.02 Å, 3 Lu at 2.20–2.35 Å
O ×4 at 0.2891 0.0169 0.2706; neighbours 1 W at 1.95 Å, 3 Lu at 2.28–2.48 Å
O ×4 at 0.5129 0.3590 0.8876; neighbours 1 W at 1.83 Å, 2 Lu at 2.27 Å
O ×4 at 0.2122 0.5348 0.2262; neighbours 1 W at 2.06 Å, 3 Lu at 2.19–2.40 Å
O ×4 at 0.3683 0.1515 0.0504; neighbours 1 W at 1.85 Å, 2 Lu at 2.23–2.36 Å
Volume 106.2 Å³ per formula unit, formation energy -2874 kJ/mol

### AgYbS2
Space group I4_1/amd (No. 141), 16 atoms in the conventional cell, origin choice 2
Cell: a = 5.354 Å, c = 11.550 Å
Yb ×4 at 0.0000 0.7500 0.1250; neighbours 6 S at 2.68 Å
Ag ×4 at 0.5000 0.7500 0.8750; neighbours 6 S at 2.69–3.10 Å
S ×8 at 0.5000 0.7500 0.1432; neighbours 3 Yb at 2.68 Å, 3 Ag at 2.69–3.10 Å
Volume 82.8 Å³ per formula unit, formation energy -526 kJ/mol
Same arrangement of atoms: LiSmSe2, LiInO2, LiGdSe2, MgTaN2

### Sr4MoN4O
Space group P2_1/m (No. 11), 80 atoms in the conventional cell
Cell: a = 8.908 Å, b = 14.700 Å, c = 10.693 Å, β = 102.01 °
Sr ×4 at 0.2620 0.6403 0.8924; neighbours 4 N at 2.50–2.80 Å, 2 O at 2.60–2.62 Å
Sr ×4 at 0.9047 0.3732 0.7268; neighbours 1 O at 2.52 Å, 6 N at 2.60–3.25 Å
Sr ×4 at 0.5139 0.3692 0.4831; neighbours 1 O at 2.51 Å, 5 N at 2.60–2.77 Å
Sr ×2 at 0.0000 0.5000 0.0000; neighbours 2 O at 2.50 Å, 4 N at 2.60–2.82 Å
Sr ×4 at 0.7989 0.4979 0.3941; neighbours 1 O at 2.42 Å, 5 N at 2.65–2.95 Å
Sr ×2 at 0.7610 0.7500 0.3745; neighbours 5 N at 2.55–2.64 Å, 1 O at 2.61 Å
Sr ×2 at 0.5978 0.7500 0.8053; neighbours 2 O at 2.38–2.50 Å, 4 N at 2.71–2.79 Å
Sr ×4 at 0.6708 0.8959 0.0663; neighbours 5 N at 2.55–3.38 Å, 2 O at 2.73–2.83 Å
Sr ×4 at 0.8884 0.6267 0.6968; neighbours 4 N at 2.51–2.83 Å, 2 O at 2.60–2.63 Å
Sr ×2 at 0.5925 0.2500 0.8134; neighbours 1 O at 2.36 Å, 6 N at 2.42–3.25 Å
Mo ×2 at 0.9341 0.7500 0.0158; neighbours 4 N at 1.85–1.87 Å
Mo ×4 at 0.4297 0.5163 0.2480; neighbours 4 N at 1.84–1.91 Å
Mo ×2 at 0.8939 0.2500 0.4649; neighbours 4 N at 1.84–1.90 Å
N ×4 at 0.9879 0.8556 0.4803; neighbours 1 Mo at 1.90 Å, 5 Sr at 2.60–2.95 Å
N ×2 at 0.8558 0.7500 0.1655; neighbours 1 Mo at 1.87 Å, 5 Sr at 2.55–2.85 Å
N ×2 at 0.1346 0.7500 0.7108; neighbours 1 Mo at 1.84 Å, 4 Sr at 2.60–2.83 Å
N ×4 at 0.5477 0.0883 0.2505; neighbours 1 Mo at 1.86 Å, 4 Sr at 2.62–2.75 Å
N ×2 at 0.8533 0.2500 0.9355; neighbours 1 Mo at 1.86 Å, 5 Sr at 2.42–2.98 Å
N ×4 at 0.1463 0.3510 0.0780; neighbours 1 Mo at 1.85 Å, 4 Sr at 2.51–2.79 Å
N ×2 at 0.7336 0.2500 0.5574; neighbours 1 Mo at 1.90 Å, 5 Sr at 2.62–3.24 Å
N ×4 at 0.6869 0.0059 0.6228; neighbours 1 Mo at 1.90 Å, 5 Sr at 2.65–2.83 Å
N ×4 at 0.4265 0.3879 0.6990; neighbours 1 Mo at 1.91 Å, 5 Sr at 2.60–2.82 Å
N ×4 at 0.3119 0.5443 0.0902; neighbours 1 Mo at 1.84 Å, 6 Sr at 2.50–3.38 Å
O ×4 at 0.0889 0.9968 0.7934; neighbours 6 Sr at 2.42–2.83 Å
O ×2 at 0.4850 0.7500 0.9888; neighbours 6 Sr at 2.36–2.73 Å
O ×2 at 0.3162 0.2500 0.4029; neighbours 6 Sr at 2.50–2.63 Å
Volume 171.2 Å³ per formula unit, formation energy -1336 kJ/mol

### RbH8B5O12
Space group P1 (No. 1), 52 atoms in the conventional cell
Cell: a = 6.679 Å, b = 7.455 Å, c = 13.472 Å, α = 85.65 °, β = 80.43 °, γ = 87.67 °
Rb ×1 at 0.2641 0.4210 0.5836; neighbours 8 O at 2.79–3.53 Å
Rb ×1 at 0.5813 0.8770 0.9238; neighbours 9 O at 2.77–3.44 Å, 3 H at 2.93–3.03 Å
B ×1 at 0.1537 0.9088 0.5599; neighbours 4 O at 1.45–1.49 Å
B ×1 at 0.5495 0.4218 0.9609; neighbours 4 O at 1.46–1.48 Å
B ×1 at 0.2876 0.7940 0.3940; neighbours 1 H at 1.19 Å, 2 O at 1.35–1.38 Å
B ×1 at 0.1536 0.8593 0.7444; neighbours 1 H at 1.19 Å, 2 O at 1.34–1.38 Å
B ×1 at 0.5507 0.1836 0.0989; neighbours 1 H at 1.20 Å, 2 O at 1.34–1.38 Å
B ×1 at 0.6827 0.4324 0.7790; neighbours 1 H at 1.19 Å, 2 O at 1.35–1.38 Å
B ×1 at 0.3082 0.1051 0.4145; neighbours 3 O at 1.35–1.38 Å
B ×1 at 0.8382 0.8935 0.6848; neighbours 3 O at 1.33–1.40 Å
B ×1 at 0.5909 0.4861 0.1339; neighbours 3 O at 1.35–1.39 Å
B ×1 at 0.3256 0.4469 0.8341; neighbours 3 O at 1.35–1.39 Å
H ×1 at 0.5453 0.8921 0.6639; neighbours 1 O at 0.97 Å
H ×1 at 0.4401 0.2803 0.3101; neighbours 1 O at 0.97 Å
H ×1 at 0.0208 0.4591 0.8518; neighbours 1 O at 0.97 Å
H ×1 at 0.6323 0.7216 0.1822; neighbours 1 O at 0.96 Å
H ×1 at 0.7249 0.1601 0.5192
H ×1 at 0.9877 0.3711 0.3259
H ×1 at 0.0104 0.7192 0.9617; neighbours 1 H at 0.74 Å
H ×1 at 0.0437 0.3096 0.1359
H ×1 at 0.6680 0.2182 0.4853
H ×1 at 0.8915 0.4020 0.3080
H ×1 at 0.9329 0.6647 0.9956; neighbours 1 H at 0.74 Å, 1 Rb at 3.03 Å
H ×1 at 0.1009 0.3491 0.0876
H ×1 at 0.3159 0.6714 0.3416; neighbours 1 B at 1.19 Å
H ×1 at 0.2433 0.8359 0.8141; neighbours 1 B at 1.19 Å, 1 Rb at 2.93 Å
H ×1 at 0.5442 0.0280 0.1280; neighbours 1 B at 1.20 Å, 1 Rb at 3.02 Å
H ×1 at 0.8205 0.4328 0.7102; neighbours 1 B at 1.19 Å
O ×1 at 0.2121 0.7644 0.4927; neighbours 2 B at 1.35–1.46 Å, 1 Rb at 2.79 Å
O ×1 at 0.2557 0.8701 0.6498; neighbours 2 B at 1.34–1.49 Å, 1 Rb at 3.53 Å
O ×1 at 0.5492 0.2321 0.0011; neighbours 2 B at 1.34–1.48 Å, 1 Rb at 2.90 Å
O ×1 at 0.7170 0.4432 0.8741; neighbours 2 B at 1.35–1.48 Å, 1 Rb at 3.41 Å
O ×1 at 0.2190 0.0830 0.5123; neighbours 2 B at 1.35–1.45 Å, 1 Rb at 2.81 Å
O ×1 at 0.9324 0.9116 0.5894; neighbours 2 B at 1.33–1.46 Å
O ×1 at 0.5832 0.5423 0.0368; neighbours 2 B at 1.35–1.46 Å, 1 Rb at 2.82 Å
O ×1 at 0.3540 0.4693 0.9289; neighbours 2 B at 1.35–1.46 Å, 1 Rb at 3.44 Å
O ×1 at 0.3368 0.9643 0.3520; neighbours 2 B at 1.38 Å
O ×1 at 0.9450 0.8761 0.7661; neighbours 2 B at 1.38–1.40 Å, 1 Rb at 2.95 Å
O ×1 at 0.5638 0.3068 0.1685; neighbours 2 B at 1.38 Å
O ×1 at 0.4896 0.4210 0.7573; neighbours 2 B at 1.38–1.39 Å, 1 Rb at 2.98 Å
O ×1 at 0.3716 0.2733 0.3794; neighbours 1 H at 0.97 Å, 1 B at 1.36 Å, 1 Rb at 3.01 Å
O ×1 at 0.6323 0.8892 0.7148; neighbours 1 H at 0.97 Å, 1 B at 1.37 Å, 1 Rb at 2.77 Å
O ×1 at 0.6270 0.5963 0.2044; neighbours 1 H at 0.96 Å, 1 B at 1.36 Å
O ×1 at 0.1424 0.4495 0.8020; neighbours 1 H at 0.97 Å, 1 B at 1.36 Å, 1 Rb at 2.94 Å
O ×1 at 0.2146 0.8205 0.1238; neighbours 1 O at 1.21 Å, 1 Rb at 3.34 Å
O ×1 at 0.9751 0.0932 0.9628; neighbours 1 O at 1.20 Å, 1 Rb at 3.28 Å
O ×1 at 0.8316 0.9790 0.2664; neighbours 1 O at 1.21 Å
O ×1 at 0.6635 0.6247 0.5164; neighbours 1 O at 1.20 Å, 1 Rb at 3.09 Å
O ×1 at 0.8454 0.9105 0.3492; neighbours 1 O at 1.21 Å
O ×1 at 0.8333 0.5601 0.5026; neighbours 1 O at 1.20 Å, 1 Rb at 3.34 Å
O ×1 at 0.1371 0.6874 0.1678; neighbours 1 O at 1.21 Å
O ×1 at 0.1581 0.0889 0.9484; neighbours 1 O at 1.20 Å, 1 Rb at 3.16 Å
Volume 329.6 Å³ per formula unit, formation energy -3528 kJ/mol

### Er3NF10
Space group P1 (No. 1), 56 atoms in the conventional cell
Cell: a = 8.001 Å, b = 8.095 Å, c = 13.448 Å, α = 90.30 °, β = 90.22 °, γ = 118.72 °
Er ×1 at 0.0048 0.4863 0.4981; neighbours 8 F at 2.13–2.85 Å
Er ×1 at 0.4955 0.5091 0.5045; neighbours 8 F at 2.17–2.42 Å
Er ×1 at 0.5098 0.9966 0.5021; neighbours 8 F at 2.12–2.76 Å
Er ×1 at 0.9986 0.5176 0.9988; neighbours 7 F at 2.12–2.40 Å
Er ×1 at 0.5224 0.5209 0.9953; neighbours 8 F at 2.13–2.92 Å
Er ×1 at 0.4961 0.0027 0.9920; neighbours 7 F at 2.10–2.83 Å
Er ×1 at 0.1643 0.8350 0.7498; neighbours 8 F at 2.14–2.80 Å
Er ×1 at 0.1741 0.3558 0.7416; neighbours 8 F at 2.17–2.45 Å
Er ×1 at 0.6524 0.8367 0.7379; neighbours 8 F at 2.15–2.42 Å
Er ×1 at 0.8194 0.1583 0.2513; neighbours 7 F at 2.11–2.40 Å
Er ×1 at 0.8199 0.6427 0.2418; neighbours 8 F at 2.15–2.51 Å
Er ×1 at 0.3385 0.1669 0.2544; neighbours 8 F at 2.12–2.95 Å
N ×1 at 0.0375 0.9615 0.5068; neighbours 1 F at 1.36 Å
N ×1 at 0.0673 0.0430 0.9868; neighbours 2 F at 1.33–1.40 Å
N ×1 at 0.6704 0.3375 0.7482
N ×1 at 0.3293 0.6625 0.2461
F ×1 at 0.8863 0.7841 0.7067; neighbours 2 Er at 2.14–2.15 Å
F ×1 at 0.2184 0.1161 0.7130; neighbours 2 Er at 2.16 Å
F ×1 at 0.8894 0.1197 0.7157; neighbours 2 Er at 2.18 Å
F ×1 at 0.1035 0.2132 0.2127; neighbours 2 Er at 2.16 Å
F ×1 at 0.7699 0.8796 0.2103; neighbours 2 Er at 2.16–2.18 Å
F ×1 at 0.1054 0.8844 0.2174; neighbours 2 Er at 2.20 Å
F ×1 at 0.7803 0.5516 0.5343; neighbours 2 Er at 2.16 Å
F ×1 at 0.4554 0.2285 0.5366; neighbours 2 Er at 2.17 Å
F ×1 at 0.7845 0.2166 0.5418; neighbours 2 Er at 2.12 Å
F ×1 at 0.2393 0.4740 0.0342; neighbours 2 Er at 2.17 Å
F ×1 at 0.5714 0.7970 0.0373; neighbours 2 Er at 2.12–2.15 Å
F ×1 at 0.2223 0.7920 0.0387; neighbours 2 Er at 2.13 Å
F ×1 at 0.0784 0.5653 0.6629; neighbours 3 Er at 2.26–2.42 Å
F ×1 at 0.4711 0.5379 0.6756; neighbours 3 Er at 2.29–2.33 Å
F ×1 at 0.4381 0.9274 0.6642; neighbours 3 Er at 2.26–2.38 Å
F ×1 at 0.9114 0.4205 0.1570; neighbours 3 Er at 2.27–2.51 Å
F ×1 at 0.5142 0.4298 0.1587; neighbours 3 Er at 2.31–2.47 Å
F ×1 at 0.5399 0.0841 0.1543; neighbours 3 Er at 2.25–2.43 Å
F ×1 at 0.9984 0.6783 0.8746; neighbours 2 Er at 2.12–2.15 Å
F ×1 at 0.3462 0.3591 0.8713; neighbours 2 Er at 2.16–2.21 Å
F ×1 at 0.6574 0.0046 0.8682; neighbours 2 Er at 2.11–2.20 Å
F ×1 at 0.6649 0.6831 0.8686; neighbours 2 Er at 2.13–2.19 Å
F ×1 at 0.0085 0.3576 0.8729; neighbours 2 Er at 2.15–2.22 Å
F ×1 at 0.3252 0.0066 0.8740; neighbours 2 Er at 2.10–2.15 Å
F ×1 at 0.9888 0.3122 0.3745; neighbours 2 Er at 2.11–2.14 Å
F ×1 at 0.6550 0.6434 0.3679; neighbours 2 Er at 2.15–2.21 Å
F ×1 at 0.3423 0.0008 0.3756; neighbours 2 Er at 2.13–2.17 Å
F ×1 at 0.3385 0.3361 0.3757; neighbours 2 Er at 2.12–2.19 Å
F ×1 at 0.9882 0.6332 0.3652; neighbours 2 Er at 2.16–2.19 Å
F ×1 at 0.6624 0.9921 0.3733; neighbours 2 Er at 2.12 Å
F ×1 at 0.3198 0.6802 0.4800; neighbours 3 Er at 2.25–2.42 Å
F ×1 at 0.6605 0.3180 0.9854; neighbours 3 Er at 2.24–2.40 Å
F ×1 at 0.3313 0.6813 0.8026; neighbours 3 Er at 2.33–2.45 Å
F ×1 at 0.6614 0.3209 0.2991; neighbours 3 Er at 2.31–2.42 Å
F ×1 at 0.1304 0.8716 0.5447; neighbours 1 N at 1.36 Å, 3 Er at 2.76–2.85 Å
F ×1 at 0.1830 0.3614 0.5663; neighbours 3 Er at 2.30–2.36 Å
F ×1 at 0.6423 0.8220 0.5649; neighbours 3 Er at 2.30–2.36 Å
F ×1 at 0.9552 0.0990 0.0317; neighbours 1 N at 1.33 Å
F ×1 at 0.8238 0.6479 0.0659; neighbours 3 Er at 2.30–2.37 Å
F ×1 at 0.2370 0.1354 0.0413; neighbours 1 N at 1.40 Å, 3 Er at 2.83–2.95 Å
Volume 191.0 Å³ per formula unit, formation energy -4757 kJ/mol

### IrS3Cl11
Space group P2_1/c (No. 14), 60 atoms in the conventional cell
Cell: a = 7.915 Å, b = 13.190 Å, c = 14.910 Å, β = 105.05 °
Ir ×4 at 0.0949 0.5908 0.8059; neighbours 2 S at 2.23–2.25 Å, 4 Cl at 2.35–2.39 Å
S ×4 at 0.3943 0.7690 0.9401; neighbours 3 Cl at 2.00–2.02 Å
S ×4 at 0.0830 0.4814 0.1171; neighbours 2 Cl at 2.01 Å, 1 Ir at 2.25 Å
S ×4 at 0.1162 0.4509 0.7260; neighbours 2 Cl at 2.02 Å, 1 Ir at 2.23 Å
Cl ×4 at 0.8800 0.6366 0.6708; neighbours 1 Ir at 2.35 Å
Cl ×4 at 0.6882 0.4487 0.0571; neighbours 1 Ir at 2.36 Å
Cl ×4 at 0.3107 0.8178 0.2557; neighbours 1 Ir at 2.36 Å
Cl ×4 at 0.3312 0.1308 0.2871; neighbours 1 S at 2.02 Å
Cl ×4 at 0.1764 0.0131 0.1057; neighbours 1 S at 2.03 Å
Cl ×4 at 0.6639 0.9585 0.3173; neighbours 1 S at 2.01 Å
Cl ×4 at 0.9369 0.1338 0.3726; neighbours 1 S at 2.02 Å
Cl ×4 at 0.3584 0.5874 0.3920; neighbours 1 S at 2.02 Å
Cl ×4 at 0.3837 0.7069 0.5714; neighbours 1 S at 2.01 Å
Cl ×4 at 0.6524 0.7461 0.4578; neighbours 1 S at 2.00 Å
Cl ×4 at 0.0246 0.7361 0.8844; neighbours 1 Ir at 2.39 Å
Volume 375.8 Å³ per formula unit, formation energy -555 kJ/mol

### Rb2NaScI6
Space group Fm-3m (No. 225), 40 atoms in the conventional cell
Cell: a = 11.778 Å
Rb ×8 at 0.7500 0.7500 0.7500; neighbours 12 I at 4.17 Å
Na ×4 at 0.0000 0.0000 0.5000; neighbours 6 I at 3.04 Å
Sc ×4 at 0.5000 0.5000 0.0000; neighbours 6 I at 2.85 Å
I ×24 at 0.7418 0.0000 0.5000; neighbours 1 Sc at 2.85 Å, 1 Na at 3.04 Å, 4 Rb at 4.17 Å
Volume 408.4 Å³ per formula unit, formation energy -1484 kJ/mol
Same arrangement of atoms: K2CuCeI6, Rb2AgNdF6, Rb2NaCrCl6, Rb2NaErF6

### Li5Mn5Ti2O12
Space group C2 (No. 5), 48 atoms in the conventional cell
Cell: a = 5.203 Å, b = 8.980 Å, c = 9.957 Å, β = 100.79 °
Li ×4 at 0.2416 0.0840 0.7538; neighbours 6 O at 2.05–2.35 Å
Li ×4 at 0.2532 0.9101 0.2464; neighbours 6 O at 2.04–2.32 Å
Li ×2 at 0.5000 0.5877 0.0000; neighbours 6 O at 2.13–2.19 Å
Ti ×2 at 0.5000 0.2643 0.0000; neighbours 6 O at 1.91–2.04 Å
Ti ×2 at 0.5000 0.7473 0.5000; neighbours 6 O at 1.96–1.99 Å
Mn ×2 at 0.5000 0.4152 0.5000; neighbours 6 O at 2.14–2.16 Å
Mn ×4 at 0.2493 0.2439 0.2443; neighbours 6 O at 2.13–2.27 Å
Mn ×2 at 0.5000 0.0773 0.5000; neighbours 6 O at 2.13–2.16 Å
Mn ×2 at 0.5000 0.9292 0.0000; neighbours 6 O at 1.95–2.19 Å
O ×4 at 0.8944 0.9062 0.1212; neighbours 1 Ti at 1.91 Å, 3 Li at 2.04–2.22 Å, 2 Mn at 2.13–2.19 Å
O ×4 at 0.3498 0.2450 0.6185; neighbours 1 Ti at 1.97 Å, 2 Li at 2.12 Å, 3 Mn at 2.15–2.27 Å
O ×4 at 0.4035 0.0898 0.1124; neighbours 2 Mn at 1.95–2.16 Å, 1 Ti at 2.04 Å, 3 Li at 2.07–2.32 Å
O ×4 at 0.3883 0.8991 0.6187; neighbours 1 Ti at 1.96 Å, 2 Li at 2.09–2.35 Å, 3 Mn at 2.13–2.16 Å
O ×4 at 0.3662 0.7686 0.1072; neighbours 2 Mn at 2.00–2.21 Å, 1 Ti at 2.00 Å, 3 Li at 2.05–2.30 Å
O ×4 at 0.8892 0.0924 0.6209; neighbours 1 Ti at 1.99 Å, 2 Li at 2.05–2.31 Å, 3 Mn at 2.13–2.16 Å
Volume 228.5 Å³ per formula unit, formation energy -5692 kJ/mol